## Crystal structures (calculated, machine-learned potential, ±1.2 kcal/mol per atom)

### Bi4TaClO8
Space group P2 (No. 3), 14 atoms in the conventional cell
Cell: a = 3.868 Å, b = 3.935 Å, c = 14.098 Å, β = 90.45 °
Ta ×1 at 0.0000 0.0029 0.0000
Bi ×2 at 0.4148 0.4092 0.1851
Bi ×2 at 0.0145 0.9854 0.6355
Cl ×1 at 0.5000 0.4998 0.5000
O ×2 at 0.0159 0.0584 0.1411
O ×2 at 0.4893 0.0044 0.2886
O ×1 at 0.0000 0.5340 0.0000
O ×1 at 0.5000 0.0583 0.0000
O ×2 at 0.0037 0.4937 0.2912
Volume 214.5 Å³ per formula unit, formation energy -557 kcal/mol

### AlNbP2SO12
Space group Cc (No. 9), 68 atoms in the conventional cell
Cell: a = 14.646 Å, b = 8.442 Å, c = 8.714 Å, β = 124.66 °
Nb ×4 at 0.8895 0.7593 0.9175
Al ×4 at 0.6110 0.7523 0.0697
P ×4 at 0.0142 0.9696 0.7549
P ×4 at 0.6398 0.9093 0.7617
S ×4 at 0.8531 0.3839 0.7471
O ×4 at 0.0830 0.0758 0.9185
O ×4 at 0.9565 0.3212 0.9030
O ×4 at 0.1491 0.3734 0.9380
O ×4 at 0.4248 0.4325 0.0815
O ×4 at 0.5344 0.1708 0.0925
O ×4 at 0.3421 0.1343 0.0697
O ×4 at 0.5772 0.6315 0.2075
O ×4 at 0.6386 0.9183 0.2264
O ×4 at 0.7622 0.6898 0.2409
O ×4 at 0.9381 0.8619 0.7856
O ×4 at 0.8483 0.5583 0.7676
O ×4 at 0.7380 0.8275 0.7677
Volume 221.5 Å³ per formula unit, formation energy -983 kcal/mol

### ZrSn
Space group Cmmm (No. 65), 20 atoms in the conventional cell
Cell: a = 5.455 Å, b = 15.199 Å, c = 5.457 Å
Zr ×4 at 0.5000 0.6920 0.0000
Zr ×4 at 0.5000 0.8083 0.5000
Zr ×2 at 0.5000 0.0000 0.5000
Sn ×4 at 0.5000 0.6086 0.5000
Sn ×4 at 0.5000 0.8909 0.0000
Sn ×2 at 0.5000 0.5000 0.0000
Volume 45.2 Å³ per formula unit, formation energy -19 kcal/mol